Relaxed crystal structure (computed, from a machine-learned potential, ±0.05 eV/atom)

Tb2Co2Ga
Space group Immm (No. 71), 10 atoms in the conventional cell
Cell: a = 4.063 Å, b = 5.408 Å, c = 8.360 Å
Tb ×4 at 0.0000 0.5000 0.7947; neighbours 6 Co at 2.89–2.91 Å, 4 Ga at 3.19 Å, 7 Tb at 3.43–4.06 Å
Ga ×2 at 0.5000 0.5000 0.5000; neighbours 4 Co at 2.53 Å, 8 Tb at 3.19 Å
Co ×4 at 0.5000 0.7203 0.0000; neighbours 2 Co at 2.38–3.03 Å, 2 Ga at 2.53 Å, 6 Tb at 2.89–2.91 Å
Volume 91.9 Å³ per formula unit, formation energy -0.415 eV/atom